Crystal structures (computed, from a machine-learned potential, ±0.05 eV per atom)

### K4Mn3H8P6O24
Space group P2_1/c (No. 14), 90 atoms in the conventional cell
Cell: a = 8.863 Å, b = 6.557 Å, c = 19.597 Å, β = 112.91 °
K ×4; neighbours 9 O at 2.71–3.19 Å
K ×4; neighbours 10 O at 2.64–3.49 Å
Mn ×2; neighbours 6 O at 2.13–2.18 Å
Mn ×4; neighbours 6 O at 2.10–2.32 Å
P ×4; neighbours 4 O at 1.50–1.57 Å
P ×4; neighbours 4 O at 1.52–1.58 Å
P ×4; neighbours 4 O at 1.51–1.60 Å
H ×4; neighbours 1 O at 1.00 Å
H ×4; neighbours 1 O at 1.00 Å
H ×4; neighbours 1 O at 1.01 Å
H ×4; neighbours 1 O at 1.01 Å
O ×4; neighbours 1 P at 1.52 Å, 1 Mn at 2.13 Å, 2 K at 2.71–2.78 Å
O ×4; neighbours 1 P at 1.53 Å, 1 Mn at 2.30 Å, 1 K at 2.64 Å
O ×4; neighbours 1 H at 1.00 Å, 1 P at 1.60 Å, 2 K at 2.72–2.98 Å
O ×4; neighbours 1 P at 1.51 Å, 2 Mn at 2.18–2.24 Å, 1 K at 2.99 Å
O ×4; neighbours 1 P at 1.51 Å, 1 Mn at 2.10 Å, 2 K at 3.02–3.19 Å
O ×4; neighbours 1 P at 1.50 Å, 3 K at 2.82–3.35 Å
O ×4; neighbours 1 P at 1.52 Å, 1 K at 2.92 Å
O ×4; neighbours 1 H at 1.00 Å, 1 P at 1.58 Å, 2 K at 2.82–3.01 Å
O ×4; neighbours 1 P at 1.52 Å, 2 Mn at 2.16–2.32 Å, 1 K at 2.84 Å
O ×4; neighbours 1 H at 1.01 Å, 1 P at 1.57 Å, 3 K at 2.89–3.49 Å
O ×4; neighbours 1 P at 1.54 Å, 2 Mn at 2.16–2.20 Å
O ×4; neighbours 1 H at 1.01 Å, 1 P at 1.57 Å, 1 K at 2.73 Å
Volume 524.5 Å³ per formula unit, formation energy −98.78 eV per formula unit

### KMnH5P2O9
Space group Pna2_1 (No. 33), 72 atoms in the conventional cell
Cell: a = 15.651 Å, b = 6.487 Å, c = 7.840 Å
K ×4; neighbours 9 O at 2.77–3.31 Å
Mn ×4; neighbours 6 O at 2.12–2.26 Å
P ×4; neighbours 4 O at 1.49–1.59 Å
P ×4; neighbours 4 O at 1.51–1.63 Å
H ×4; neighbours 1 O at 0.97 Å
H ×4; neighbours 1 O at 0.98 Å
H ×4; neighbours 1 O at 0.97 Å
H ×4; neighbours 1 O at 0.98 Å
H ×4; neighbours 1 O at 1.03 Å
O ×4; neighbours 2 P at 1.59–1.63 Å, 1 K at 2.80 Å
O ×4; neighbours 2 H at 0.97 Å, 1 Mn at 2.26 Å, 1 K at 2.82 Å
O ×4; neighbours 1 P at 1.50 Å, 1 Mn at 2.19 Å, 2 K at 2.81–3.27 Å
O ×4; neighbours 1 P at 1.51 Å, 1 Mn at 2.16 Å, 2 K at 2.84–3.31 Å
O ×4; neighbours 2 H at 0.97 Å, 1 Mn at 2.21 Å, 1 K at 2.96 Å
O ×4; neighbours 1 P at 1.49 Å, 1 Mn at 2.14 Å
O ×4; neighbours 1 P at 1.51 Å, 1 Mn at 2.12 Å
O ×4; neighbours 1 H at 1.03 Å, 1 P at 1.57 Å, 1 K at 2.86 Å
O ×4; neighbours 1 P at 1.52 Å, 1 K at 2.77 Å
Volume 199.0 Å³ per formula unit, formation energy −35.42 eV per formula unit

### K3Mn4H3P5O20
Space group Cc (No. 9), 140 atoms in the conventional cell
Cell: a = 12.402 Å, b = 10.439 Å, c = 13.564 Å, β = 103.28 °
K ×4; neighbours 10 O at 2.61–3.29 Å
K ×4; neighbours 9 O at 2.64–3.44 Å
K ×4; neighbours 9 O at 2.65–3.48 Å
Mn ×4; neighbours 5 O at 2.05–2.23 Å
Mn ×4; neighbours 5 O at 2.02–2.22 Å
Mn ×4; neighbours 6 O at 1.87–2.30 Å
Mn ×4; neighbours 6 O at 2.10–2.27 Å
P ×4; neighbours 4 O at 1.54 Å
P ×4; neighbours 4 O at 1.51–1.57 Å
P ×4; neighbours 4 O at 1.52–1.55 Å
P ×4; neighbours 4 O at 1.52–1.59 Å
P ×4; neighbours 4 O at 1.52–1.59 Å
H ×4; neighbours 1 O at 1.01 Å
H ×4; neighbours 1 O at 1.01 Å
H ×4; neighbours 1 O at 1.05 Å
O ×4; neighbours 1 P at 1.53 Å, 1 Mn at 1.94 Å, 1 K at 2.77 Å
O ×4; neighbours 1 P at 1.53 Å, 1 Mn at 1.93 Å, 1 K at 2.78 Å
O ×4; neighbours 1 P at 1.54 Å, 2 Mn at 2.13–2.19 Å, 1 K at 3.06 Å
O ×4; neighbours 1 P at 1.55 Å, 2 Mn at 2.10–2.15 Å, 1 K at 3.03 Å
O ×4; neighbours 1 P at 1.52 Å, 2 Mn at 2.20–2.26 Å, 1 K at 3.44 Å
O ×4; neighbours 1 P at 1.52 Å, 2 Mn at 2.19–2.27 Å, 1 K at 3.48 Å
O ×4; neighbours 1 H at 1.01 Å, 1 P at 1.59 Å, 3 K at 2.71–3.06 Å
O ×4; neighbours 1 H at 1.01 Å, 1 P at 1.59 Å, 3 K at 2.70–3.12 Å
O ×4; neighbours 1 H at 1.05 Å, 1 P at 1.57 Å, 2 K at 2.71–2.86 Å
O ×4; neighbours 1 P at 1.52 Å, 2 K at 2.65–2.74 Å
O ×4; neighbours 1 P at 1.54 Å, 1 Mn at 2.23 Å, 2 K at 3.02–3.29 Å
O ×4; neighbours 1 P at 1.54 Å, 1 Mn at 2.22 Å, 2 K at 3.06–3.28 Å
O ×4; neighbours 1 P at 1.53 Å, 1 Mn at 1.90 Å
O ×4; neighbours 1 P at 1.54 Å, 1 Mn at 1.87 Å
O ×4; neighbours 1 P at 1.52 Å, 1 Mn at 2.12 Å, 2 K at 2.62–2.65 Å
O ×4; neighbours 1 P at 1.52 Å, 1 Mn at 2.11 Å, 2 K at 2.61–2.64 Å
O ×4; neighbours 1 P at 1.55 Å, 2 Mn at 2.20–2.27 Å, 1 K at 2.86 Å
O ×4; neighbours 1 P at 1.55 Å, 2 Mn at 2.20–2.30 Å, 1 K at 2.82 Å
O ×4; neighbours 1 P at 1.51 Å, 1 Mn at 2.05 Å, 1 K at 2.75 Å
O ×4; neighbours 1 P at 1.53 Å, 1 Mn at 2.02 Å, 1 K at 2.73 Å
Volume 427.3 Å³ per formula unit, formation energy −82.49 eV per formula unit

### KMnHP3O10
Space group P1 (No. 1), 64 atoms in the conventional cell
Cell: a = 8.100 Å, b = 9.096 Å, c = 12.082 Å, α = 70.31 °, β = 89.65 °, γ = 88.69 °
K: neighbours 6 to 9 O at 2.67–3.46 Å
Mn: neighbours 6 O at 1.86–2.17 Å
P: neighbours 4 O at 1.48–1.62 Å
H: neighbours 1 O at 1.02–1.04 Å
O: neighbours 1 to 2 P at 1.48–1.62 Å, 0 to 1 Mn at 1.86–2.17 Å, 0 to 1 K at 2.67–3.46 Å, 0 to 1 H at 1.02–1.04 Å
Volume 209.5 Å³ per formula unit, formation energy −37.40 eV per formula unit

### KMnH2PO5
Space group Pmn2_1 (No. 31), 20 atoms in the conventional cell
Cell: a = 5.650 Å, b = 8.263 Å, c = 4.841 Å
K ×2; neighbours 9 O at 2.65–3.41 Å
Mn ×2; neighbours 6 O at 2.10–2.27 Å
P ×2; neighbours 4 O at 1.51–1.57 Å
H ×4; neighbours 1 O at 0.97 Å
O ×2; neighbours 2 H at 0.97 Å, 1 Mn at 2.25 Å, 2 K at 2.91–3.41 Å
O ×2; neighbours 1 P at 1.53 Å, 1 Mn at 2.10 Å, 1 K at 3.00 Å
O ×2; neighbours 1 P at 1.51 Å, 4 K at 2.65–2.87 Å
O ×4; neighbours 1 P at 1.57 Å, 2 Mn at 2.12–2.27 Å, 1 K at 3.15 Å
Volume 113.0 Å³ per formula unit, formation energy −21.25 eV per formula unit

### KMnHP3O10
Space group P1 (No. 1), 64 atoms in the conventional cell
Cell: a = 8.356 Å, b = 9.518 Å, c = 11.728 Å, α = 73.32 °, β = 88.25 °, γ = 66.39 °
K: neighbours 9 to 10 O at 2.61–3.52 Å
Mn: neighbours 6 O at 1.87–2.22 Å
P: neighbours 4 O at 1.48–1.64 Å
H: neighbours 1 O at 1.02–1.04 Å
O: neighbours 1 to 2 P at 1.48–1.64 Å, 0 to 2 K at 2.61–3.52 Å, 0 to 1 H at 1.02–1.04 Å, 0 to 1 Mn at 1.87–2.22 Å
Volume 203.7 Å³ per formula unit, formation energy −37.43 eV per formula unit

* * *

Crystal structures (±0.05 eV/atom)

K2Mn3H4P4O12
Space group R-3m (No. 166), 75 atoms in the conventional cell
Cell: a = 5.424 Å, c = 34.983 Å
K ×6 at 0.0000 0.0000 0.1865; neighbours 9 O at 2.83–2.86 Å
Mn ×6 at 0.6667 0.3333 0.2486; neighbours 6 O at 2.11–2.26 Å
Mn ×3 at 0.0000 0.0000 0.0000; neighbours 6 O at 2.20 Å
P ×6 at 0.0000 0.0000 0.3040; neighbours 1 H at 1.39 Å, 3 O at 1.53 Å
P ×6 at 0.3333 0.6667 0.2249; neighbours 1 H at 1.39 Å, 3 O at 1.52 Å
H ×6 at 0.3333 0.6667 0.3228; neighbours 1 P at 1.39 Å
H ×6 at 0.3333 0.6667 0.2647; neighbours 1 P at 1.39 Å
O ×18 at 0.8433 0.1567 0.2922; neighbours 1 P at 1.53 Å, 2 Mn at 2.20–2.26 Å
O ×18 at 0.4883 0.9766 0.2121; neighbours 1 P at 1.52 Å, 1 Mn at 2.11 Å, 3 K at 2.83–2.86 Å
Volume 297.1 Å³ per formula unit, formation energy −2.074 eV/atom

K2MnH4S2O10
Space group P-1 (No. 2), 38 atoms in the conventional cell
Cell: a = 6.480 Å, b = 7.264 Å, c = 10.648 Å, α = 72.77 °, β = 74.09 °, γ = 69.83 °
K ×2 at 0.7917 0.7502 0.4001; neighbours 9 O at 2.71–2.98 Å
K ×2 at 0.7341 0.2654 0.0716; neighbours 9 O at 2.74–3.38 Å
Mn ×2 at 0.7538 0.9702 0.7499; neighbours 6 O at 2.15–2.20 Å
H ×2 at 0.7303 0.3498 0.6398; neighbours 1 O at 0.97 Å
H ×2 at 0.6317 0.3250 0.7932; neighbours 1 O at 0.98 Å
H ×2 at 0.6389 0.6647 0.7075; neighbours 1 O at 0.98 Å
H ×2 at 0.8400 0.5691 0.7864; neighbours 1 O at 0.97 Å
S ×2 at 0.7343 0.7724 0.0851; neighbours 4 O at 1.46–1.49 Å
S ×2 at 0.7435 0.2254 0.4250; neighbours 4 O at 1.46–1.49 Å
O ×2 at 0.9301 0.6310 0.1379; neighbours 1 S at 1.46 Å, 2 K at 2.78–2.98 Å
O ×2 at 0.5867 0.6664 0.0729; neighbours 1 S at 1.47 Å, 2 K at 2.74 Å
O ×2 at 0.8101 0.8956 0.9528; neighbours 1 S at 1.48 Å, 1 Mn at 2.17 Å, 2 K at 2.75–3.13 Å
O ×2 at 0.6079 0.9112 0.1771; neighbours 1 S at 1.49 Å, 1 Mn at 2.20 Å, 2 K at 2.71–2.79 Å
O ×2 at 0.8595 0.3419 0.4567; neighbours 1 S at 1.46 Å, 2 K at 2.75–2.85 Å
O ×2 at 0.5325 0.3555 0.3831; neighbours 1 S at 1.47 Å, 2 K at 2.78–3.38 Å
O ×2 at 0.6921 0.0673 0.5444; neighbours 1 S at 1.49 Å, 1 Mn at 2.19 Å, 2 K at 2.92–2.93 Å
O ×2 at 0.8865 0.1242 0.3152; neighbours 1 S at 1.49 Å, 1 Mn at 2.16 Å, 2 K at 2.81 Å
O ×2 at 0.7644 0.2758 0.7276; neighbours 2 H at 0.97 Å, 1 Mn at 2.18 Å, 1 K at 2.79 Å
O ×2 at 0.7079 0.6825 0.7724; neighbours 2 H at 0.97 Å, 1 Mn at 2.15 Å, 1 K at 2.85 Å
Volume 220.5 Å³ per formula unit, formation energy −1.757 eV/atom

K2Mn3H6S3O16
Space group Cmc2_1 (No. 36), 120 atoms in the conventional cell
Cell: a = 17.959 Å, b = 7.669 Å, c = 9.871 Å
K ×8 at 0.8075 0.4546 0.2849; neighbours 11 O at 2.82–3.50 Å
Mn ×8 at 0.9115 0.0357 0.7346; neighbours 6 O at 2.10–2.21 Å
Mn ×4 at 0.0000 0.6950 0.5186; neighbours 6 O at 2.13–2.30 Å
H ×4 at 0.5000 0.5259 0.5187; neighbours 1 O at 0.96 Å
H ×4 at 0.5000 0.8053 0.7664; neighbours 1 O at 0.97 Å
H ×8 at 0.9096 0.6685 0.0753; neighbours 1 O at 0.97 Å
H ×8 at 0.8307 0.7531 0.0685; neighbours 1 O at 0.98 Å
S ×8 at 0.8214 0.8003 0.5089; neighbours 4 O at 1.47–1.48 Å
S ×4 at 0.5000 0.1834 0.8456; neighbours 4 O at 1.47 Å
O ×4 at 0.5000 0.4531 0.5984; neighbours 1 H at 0.96 Å, 3 Mn at 2.13–2.18 Å
O ×4 at 0.0000 0.1978 0.8180; neighbours 1 H at 0.97 Å, 3 Mn at 2.14–2.18 Å
O ×8 at 0.8725 0.2721 0.6298; neighbours 2 H at 0.97 Å, 1 Mn at 2.20 Å, 1 K at 2.85 Å
O ×8 at 0.8398 0.9234 0.4002; neighbours 1 S at 1.47 Å, 1 Mn at 2.10 Å, 1 K at 2.89 Å
O ×8 at 0.8182 0.8922 0.6408; neighbours 1 S at 1.48 Å, 1 Mn at 2.21 Å, 2 K at 2.91–3.02 Å
O ×8 at 0.7492 0.7200 0.4794; neighbours 1 S at 1.47 Å, 3 K at 2.82–3.46 Å
O ×8 at 0.8784 0.6606 0.5168; neighbours 1 S at 1.48 Å, 1 Mn at 2.20 Å, 2 K at 3.06 Å
O ×8 at 0.5673 0.2927 0.8442; neighbours 1 S at 1.47 Å, 1 Mn at 2.19 Å, 1 K at 3.00 Å
O ×4 at 0.5000 0.0645 0.7283; neighbours 1 S at 1.47 Å, 1 Mn at 2.30 Å, 2 K at 3.50 Å
O ×4 at 0.0000 0.5828 0.9738; neighbours 1 S at 1.48 Å, 1 Mn at 2.18 Å
Volume 339.8 Å³ per formula unit, formation energy −1.757 eV/atom

K2MnH8S2O12
Space group P2_1/c (No. 14), 100 atoms in the conventional cell
Cell: a = 9.850 Å, b = 9.496 Å, c = 11.966 Å, β = 94.94 °
K ×4 at 0.2614 0.2670 0.8290; neighbours 9 O at 2.67–3.24 Å
K ×4 at 0.2394 0.7412 0.8298; neighbours 10 O at 2.77–3.42 Å
Mn ×2 at 0.5000 0.0000 0.0000; neighbours 6 O at 2.11–2.19 Å
Mn ×2 at 0.0000 0.5000 0.0000; neighbours 6 O at 2.16–2.19 Å
H ×4 at 0.1073 0.2556 0.0765; neighbours 1 O at 0.98 Å
H ×4 at 0.2301 0.3566 0.0765; neighbours 1 O at 0.98 Å
H ×4 at 0.8850 0.2497 0.9213; neighbours 1 O at 0.98 Å
H ×4 at 0.7667 0.3587 0.9105; neighbours 1 O at 0.98 Å
H ×4 at 0.4729 0.2872 0.0579; neighbours 1 O at 0.98 Å
H ×4 at 0.5498 0.2849 0.9461; neighbours 1 O at 0.98 Å
H ×4 at 0.7761 0.0133 0.9295; neighbours 1 O at 0.98 Å
H ×4 at 0.7802 0.9839 0.0574; neighbours 1 O at 0.98 Å
S ×4 at 0.5456 0.5056 0.7931; neighbours 4 O at 1.46–1.48 Å
S ×4 at 0.9804 0.9915 0.7878; neighbours 4 O at 1.47 Å
O ×4 at 0.3831 0.3739 0.1488; neighbours 1 S at 1.48 Å, 1 K at 2.88 Å
O ×4 at 0.6112 0.3721 0.8334; neighbours 1 S at 1.48 Å, 1 K at 2.83 Å
O ×4 at 0.8998 0.0890 0.8523; neighbours 1 S at 1.48 Å, 1 K at 2.86 Å
O ×4 at 0.9548 0.8450 0.8201; neighbours 1 S at 1.47 Å, 2 K at 2.76–2.96 Å
O ×4 at 0.4374 0.0200 0.8275; neighbours 1 S at 1.47 Å, 1 Mn at 2.11 Å, 2 K at 2.92–3.29 Å
O ×4 at 0.4024 0.5059 0.8147; neighbours 1 S at 1.46 Å, 2 K at 2.67–2.77 Å
O ×4 at 0.0660 0.5096 0.8325; neighbours 1 S at 1.48 Å, 1 Mn at 2.16 Å, 2 K at 2.79–3.00 Å
O ×4 at 0.1266 0.0220 0.8074; neighbours 1 S at 1.47 Å, 2 K at 2.68–2.89 Å
O ×4 at 0.1454 0.3304 0.0322; neighbours 2 H at 0.98 Å, 1 Mn at 2.17 Å, 1 K at 2.84 Å
O ×4 at 0.8506 0.3339 0.9563; neighbours 2 H at 0.98 Å, 1 Mn at 2.19 Å, 1 K at 2.87 Å
O ×4 at 0.5237 0.2279 0.0088; neighbours 2 H at 0.98 Å, 1 Mn at 2.18 Å, 2 K at 2.91–3.24 Å
O ×4 at 0.7200 0.9818 0.9882; neighbours 2 H at 0.98 Å, 1 Mn at 2.19 Å, 2 K at 3.21–3.42 Å
Volume 278.8 Å³ per formula unit, formation energy −1.603 eV/atom